Lowest-energy products of mixtures of solids, 0 K (calculated, from a machine-learned potential)

Eu2O3 + 6 Li → 2 Eu + 3 Li2O   -1.41 ± 0.2 eV
3 PtO2 + 4 Sm → 3 Pt + 2 Sm2O3   -32.53 ± 0.3 eV